Relaxed crystal structures (calculated, ±1.2 kcal/mol per atom)

EuAgAu2
Space group Fm-3m (No. 225), 16 atoms in the conventional cell
Cell: a = 6.989 Å
Eu ×4 at 0.5000 0.5000 0.0000; neighbours 8 Au at 3.03 Å, 6 Ag at 3.49 Å, 12 Eu at 4.94 Å
Ag ×4 at 0.0000 0.0000 0.5000; neighbours 8 Au at 3.03 Å, 6 Eu at 3.49 Å
Au ×8 at 0.7500 0.2500 0.2500; neighbours 4 Ag at 3.03 Å, 4 Eu at 3.03 Å
Volume 85.4 Å³ per formula unit, formation energy -32 kcal/mol
Same arrangement of atoms: NdAu2Hg, AcPd2Sn, PaAu2Pb

AgAuF7
Space group Pnma (No. 62), 36 atoms in the conventional cell
Cell: a = 7.495 Å, b = 7.215 Å, c = 10.068 Å
Ag ×4 at 0.8597 0.2500 0.7588; neighbours 7 F at 2.00–2.41 Å
Au ×4 at 0.8111 0.7500 0.9437; neighbours 6 F at 1.87–1.92 Å
F ×4 at 0.6055 0.2500 0.8196; neighbours 2 Ag at 2.00 Å
F ×4 at 0.9547 0.2500 0.9792; neighbours 1 Au at 1.92 Å, 1 Ag at 2.33 Å
F ×8 at 0.7614 0.4288 0.5707; neighbours 1 Au at 1.90 Å, 1 Ag at 2.41 Å
F ×8 at 0.8829 0.9320 0.8194; neighbours 1 Au at 1.89 Å, 1 Ag at 2.38 Å
F ×4 at 0.5818 0.7500 0.8705; neighbours 1 Au at 1.87 Å
Volume 136.1 Å³ per formula unit, formation energy -188 kcal/mol

AgAu2F8
Space group P2_1/c (No. 14), 22 atoms in the conventional cell
Cell: a = 5.155 Å, b = 10.914 Å, c = 7.139 Å, β = 130.15 °
Ag ×2 at 0.5000 0.5000 0.5000; neighbours 6 F at 2.06–2.47 Å
Au ×4 at 0.7475 0.6785 0.0267; neighbours 4 F at 1.90–1.95 Å
F ×4 at 0.5540 0.2255 0.2597; neighbours 1 Au at 1.90 Å
F ×4 at 0.0969 0.1723 0.7921; neighbours 1 Au at 1.91 Å, 1 Ag at 2.47 Å
F ×4 at 0.9592 0.0860 0.1687; neighbours 1 Au at 1.95 Å, 1 Ag at 2.06 Å
F ×4 at 0.4016 0.0267 0.6584; neighbours 1 Au at 1.94 Å, 1 Ag at 2.17 Å
Volume 153.5 Å³ per formula unit, formation energy -267 kcal/mol

AgAuF4
Space group I4/mcm (No. 140), 24 atoms in the conventional cell
Cell: a = 5.745 Å, c = 10.757 Å
Ag ×4 at 0.5000 0.5000 0.2500; neighbours 8 F at 2.52 Å
Au ×4 at 0.0000 0.5000 0.5000; neighbours 4 F at 1.92 Å
F ×16 at 0.8308 0.3308 0.3753; neighbours 1 Au at 1.92 Å, 2 Ag at 2.52 Å
Volume 88.8 Å³ per formula unit, formation energy -158 kcal/mol
Same arrangement of atoms: CaPdF4, SrCuF4, KBrF4, KAuF4

---

Relaxed crystal structures (±0.05 eV per atom)

### Na2AgAuF6
Space group Fm-3m (No. 225), 40 atoms in the conventional cell
Cell: a = 8.659 Å
Na ×8 at 0.7500 0.2500 0.2500
Ag ×4 at 0.0000 0.0000 0.5000; neighbours 6 F at 2.21 Å
Au ×4 at 0.0000 0.0000 0.0000; neighbours 6 F at 2.12 Å
F ×24 at 0.7445 0.0000 0.5000; neighbours 1 Au at 2.12 Å, 1 Ag at 2.21 Å
Volume 162.3 Å³ per formula unit, formation energy -15.44 eV per formula unit
Same arrangement of atoms: Li2CuInCl6

### Rb2AgAuF6
Space group Fm-3m (No. 225), 40 atoms in the conventional cell
Cell: a = 8.868 Å
Rb ×8 at 0.2500 0.7500 0.7500; neighbours 12 F at 3.14 Å
Ag ×4 at 0.5000 0.0000 0.5000; neighbours 6 F at 2.35 Å
Au ×4 at 0.0000 0.0000 0.5000; neighbours 6 F at 2.09 Å
F ×24 at 0.2351 0.0000 0.5000; neighbours 1 Au at 2.09 Å, 1 Ag at 2.35 Å, 4 Rb at 3.14 Å
Volume 174.4 Å³ per formula unit, formation energy -17.82 eV per formula unit
Same arrangement of atoms: Ba2TmPaO6, Ba2CeBiO6, Rb2LiTlBr6, Rb2GaAuCl6

### Gd2AgAu
Space group Fm-3m (No. 225), 16 atoms in the conventional cell
Cell: a = 7.206 Å
Gd ×8 at 0.7500 0.7500 0.2500; neighbours 4 Au at 3.12 Å, 4 Ag at 3.12 Å, 6 Gd at 3.60 Å
Ag ×4 at 0.0000 0.5000 0.0000; neighbours 8 Gd at 3.12 Å
Au ×4 at 0.0000 0.5000 0.5000; neighbours 8 Gd at 3.12 Å
Volume 93.5 Å³ per formula unit, formation energy -2.12 eV per formula unit
Same arrangement of atoms: Lu2TcZn, Pm2ZnSi, Yb2ZnIn, Ba2AuAs